# Relaxed crystal structures (calculated, ±0.03 eV per atom)

### MgLa2S4
Space group I-42d (No. 122), 28 atoms in the conventional cell
Cell: a = 8.366 Å, c = 8.919 Å
La ×8; neighbours 8 S at 2.81–3.19 Å
Mg ×4; neighbours 4 S at 2.63 Å
S ×16; neighbours 1 Mg at 2.63 Å, 4 La at 2.81–3.19 Å
Volume 156.1 Å³ per formula unit, formation energy -15.24 eV per formula unit

---

### MgLa2S4
Space group Fd-3m (No. 227), 56 atoms in the conventional cell
Cell: a = 11.571 Å
La ×16; neighbours 6 S at 2.88 Å
Mg ×8; neighbours 4 S at 2.53 Å
S ×32; neighbours 1 Mg at 2.53 Å, 3 La at 2.88 Å
Volume 193.6 Å³ per formula unit, formation energy -14.77 eV per formula unit

---

### MgLa2S4
Space group Pnma (No. 62), 28 atoms in the conventional cell
Cell: a = 14.032 Å, b = 8.354 Å, c = 6.652 Å
La ×4; neighbours 6 S at 2.86–2.90 Å
La ×4; neighbours 6 S at 2.85–2.94 Å
Mg ×4; neighbours 4 S at 2.39–2.47 Å
S ×8; neighbours 1 Mg at 2.46 Å, 3 La at 2.90–2.94 Å
S ×4; neighbours 1 Mg at 2.47 Å, 3 La at 2.85 Å
S ×4; neighbours 1 Mg at 2.39 Å, 3 La at 2.86–2.91 Å
Volume 194.9 Å³ per formula unit, formation energy -15.21 eV per formula unit

---

### MgLa2S4
Space group Pnma (No. 62), 28 atoms in the conventional cell
Cell: a = 13.171 Å, b = 4.009 Å, c = 13.948 Å
La ×4; neighbours 6 S at 2.80–2.93 Å
La ×4; neighbours 6 S at 2.77–3.00 Å
Mg ×4; neighbours 5 S at 2.51–2.66 Å
S ×4; neighbours 3 Mg at 2.51–2.65 Å, 2 La at 2.95 Å
S ×4; neighbours 4 La at 2.84–2.93 Å
S ×4; neighbours 3 La at 2.77–2.80 Å
S ×4; neighbours 2 Mg at 2.66 Å, 3 La at 2.91–3.00 Å
Volume 184.1 Å³ per formula unit, formation energy -14.67 eV per formula unit

---

### MgLa2S4
Space group Pca2_1 (No. 29), 56 atoms in the conventional cell
Cell: a = 13.166 Å, b = 7.910 Å, c = 12.973 Å
La ×4; neighbours 6 S at 2.79–2.88 Å
La ×4; neighbours 6 S at 2.79–2.87 Å
La ×4; neighbours 7 S at 2.84–3.12 Å
La ×4; neighbours 7 S at 2.84–3.15 Å
Mg ×4; neighbours 6 S at 2.50–2.96 Å
Mg ×4; neighbours 6 S at 2.50–2.85 Å
S ×4; neighbours 1 Mg at 2.69 Å, 4 La at 2.87–3.01 Å
S ×4; neighbours 1 Mg at 2.71 Å, 4 La at 2.87–3.05 Å
S ×4; neighbours 2 Mg at 2.50–2.81 Å, 3 La at 2.85–3.02 Å
S ×4; neighbours 2 Mg at 2.52–2.96 Å, 3 La at 2.88–3.04 Å
S ×4; neighbours 1 Mg at 2.50 Å, 3 La at 2.80–2.84 Å
S ×4; neighbours 1 Mg at 2.52 Å, 3 La at 2.83–2.88 Å
S ×4; neighbours 2 Mg at 2.76–2.83 Å, 3 La at 2.79–3.15 Å
S ×4; neighbours 2 Mg at 2.69–2.85 Å, 3 La at 2.79–3.12 Å
Volume 168.9 Å³ per formula unit, formation energy -15.35 eV per formula unit

---

### Mg2La3TiS8
Space group R-3m (No. 166), 42 atoms in the conventional cell
Cell: a = 8.041 Å, c = 19.207 Å
La ×9; neighbours 6 S at 2.81–2.87 Å
Mg ×6; neighbours 4 S at 2.41–2.55 Å
Ti ×3; neighbours 6 S at 2.60 Å
S ×18; neighbours 1 Mg at 2.55 Å, 1 Ti at 2.60 Å, 2 La at 2.87 Å
S ×6; neighbours 1 Mg at 2.41 Å, 3 La at 2.81 Å
Volume 358.5 Å³ per formula unit, formation energy -26.79 eV per formula unit

---

### MgLaTiS4
Space group Imma (No. 74), 28 atoms in the conventional cell
Cell: a = 7.577 Å, b = 7.923 Å, c = 10.995 Å
La ×4; neighbours 6 S at 2.81–2.85 Å
Mg ×4; neighbours 4 S at 2.44–2.54 Å
Ti ×4; neighbours 6 S at 2.50–2.59 Å
S ×8; neighbours 1 Mg at 2.54 Å, 2 Ti at 2.59 Å, 1 La at 2.85 Å
S ×8; neighbours 1 Mg at 2.44 Å, 1 Ti at 2.50 Å, 2 La at 2.81 Å
Volume 165.0 Å³ per formula unit, formation energy -12.29 eV per formula unit

---

### MgLaVS4
Space group Imma (No. 74), 28 atoms in the conventional cell
Cell: a = 7.593 Å, b = 7.860 Å, c = 10.852 Å
La ×4; neighbours 6 S at 2.80–2.83 Å
Mg ×4; neighbours 4 S at 2.43–2.55 Å
V ×4; neighbours 6 S at 2.45–2.56 Å
S ×8; neighbours 1 Mg at 2.55 Å, 2 V at 2.56 Å, 1 La at 2.83 Å
S ×8; neighbours 1 Mg at 2.43 Å, 1 V at 2.45 Å, 2 La at 2.80 Å
Volume 161.9 Å³ per formula unit, formation energy -10.99 eV per formula unit